Polymorphs of LiFeO2 (computed, ±3 kJ/mol)

A) Pbca, 44.9 Å³ per formula unit, energy above the lowest 25.3 kJ/mol
   Li: 4 O at 1.95–2.19 Å
   Li: 4 O at 1.92–2.02 Å
   Fe: 4 O at 1.86–1.88 Å
   Fe: 4 O at 1.86 Å
   O: 2 Fe at 1.86 Å, 2 Li at 1.96–2.02 Å
   O: 2 Fe at 1.86 Å, 2 Li at 1.93–2.19 Å
   O: 2 Fe at 1.87 Å, 2 Li at 1.92–1.99 Å
   O: 2 Fe at 1.87 Å, 2 Li at 1.95–2.01 Å
B) I4_1/amd, 35.0 Å³ per formula unit, energy above the lowest 0.0 kJ/mol
   Li: 6 O at 2.02–2.30 Å
   Fe: 6 O at 2.01 Å
   O: 3 Fe at 2.01 Å, 3 Li at 2.02–2.30 Å
C) P4/mmm, 33.7 Å³ per formula unit, energy above the lowest 29.4 kJ/mol
   Li: 6 O at 1.93–2.09 Å
   Fe: 6 O at 1.93–2.09 Å
   O: 2 Li at 1.93 Å, 4 Fe at 2.09 Å
   O: 2 Fe at 1.93 Å, 4 Li at 2.09 Å


Polymorphs of LiFe3O6 (±6 kJ/mol)

A) P-1, 101.2 Å³ per formula unit, energy above the lowest 0.0 kJ/mol; a = 5.209 Å, b = 5.213 Å, c = 8.677 Å, α = 98.8 °, β = 99.7 °, γ = 115.7 °
   Li: 5 O at 1.93–2.12 Å
   Fe: 6 O at 1.80–2.14 Å
   O: 3 Fe at 1.80–2.14 Å, 0 to 1 Li at 1.93–2.12 Å
B) Cc, 106.6 Å³ per formula unit, energy above the lowest 25.4 kJ/mol; a = 8.716 Å, b = 5.045 Å, c = 10.152 Å, β = 107.3 °
   Li: 6 O at 2.06–2.16 Å
   Fe: 6 O at 1.80–2.11 Å
   O: 3 Fe at 1.80–2.11 Å, 1 Li at 2.06–2.16 Å
C) C2/m, 102.9 Å³ per formula unit, energy above the lowest 35.1 kJ/mol; a = 4.970 Å, b = 8.550 Å, c = 5.082 Å, β = 107.6 °
   Li: 6 O at 2.04–2.20 Å
   Fe: 6 O at 1.86–2.05 Å
   O: 3 Fe at 1.86–2.05 Å, 1 Li at 2.04–2.20 Å


Polymorphs of LiFe8O12 (±3 kcal/mol)

A) Cc, 216.6 Å³ per formula unit, relative energy 0.0 kcal/mol
   Li: 6 O at 2.08–2.12 Å
   Fe: 4 to 6 O at 1.84–2.15 Å
   O: 3 to 4 Fe at 1.84–2.15 Å, 0 to 1 Li at 2.08–2.12 Å

B) P-1, 216.8 Å³ per formula unit, relative energy 0.4 kcal/mol
   Li: 6 O at 2.09–2.12 Å
   Fe: 4 to 6 O at 1.84–2.16 Å
   O: 3 to 4 Fe at 1.84–2.16 Å, 0 to 1 Li at 2.09–2.12 Å

C) P1, 210.9 Å³ per formula unit, relative energy 68.1 kcal/mol
   Li: 4 O at 1.79–1.91 Å
   Fe: 5 to 6 O at 1.87–2.50 Å
   O: 0 to 1 Li at 1.79–1.91 Å, 3 to 4 Fe at 1.87–2.50 Å

D) P1, 230.6 Å³ per formula unit, relative energy 47.1 kcal/mol
   Li: 4 O at 1.85–2.01 Å
   Fe: 4 to 6 O at 1.80–2.28 Å
   O: 2 to 4 Fe at 1.80–2.28 Å, 0 to 1 Li at 1.85–2.01 Å


Polymorphs of Li3Fe5O12

A) P1, 197.9 Å³ per formula unit, relative energy 15.1 kcal/mol; a = 4.894 Å, b = 4.972 Å, c = 18.151 Å, α = 94.9 °, β = 93.7 °, γ = 115.2 °
   Li: 5 to 6 O at 1.91–2.13 Å
   Fe: 6 O at 1.71–2.54 Å
   O: 2 to 3 Fe at 1.71–2.54 Å, 0 to 3 Li at 1.91–2.13 Å

B) P1, 180.9 Å³ per formula unit, relative energy 0.0 kcal/mol; a = 4.844 Å, b = 5.239 Å, c = 7.168 Å, α = 95.8 °, β = 90.2 °, γ = 91.3 °
   Li: 6 O at 1.90–2.33 Å
   Fe: 6 O at 1.73–2.18 Å
   O: 2 to 3 Fe at 1.73–2.18 Å, 1 to 2 Li at 1.90–2.33 Å

C) P1, 201.5 Å³ per formula unit, relative energy 11.5 kcal/mol; a = 4.905 Å, b = 4.905 Å, c = 19.353 Å, α = 89.1 °, β = 86.5 °, γ = 60.2 °
   Li: 6 O at 2.02–2.45 Å
   Fe: 6 O at 1.83–2.04 Å
   O: 2 to 3 Fe at 1.83–2.04 Å, 1 to 2 Li at 2.02–2.45 Å


Polymorphs of Li3Fe3O8 (±2 kcal/mol)

a) P6_3mc, 131.4 Å³ per formula unit, energy above the lowest 11.6 kcal/mol; a = 5.602 Å, c = 9.672 Å
   Li: 4 to 6 O at 1.78–2.25 Å
   Fe: 6 O at 1.85–1.90 Å
   O: 1 to 2 Li at 1.78–2.25 Å, 2 to 3 Fe at 1.85–1.90 Å

b) C2/m, 132.4 Å³ per formula unit, energy above the lowest 0.0 kcal/mol; a = 10.049 Å, b = 5.594 Å, c = 5.694 Å, β = 124.2 °
   Li: 4 to 6 O at 1.90–2.05 Å
   Fe: 6 O at 1.85–2.12 Å
   O: 2 to 3 Fe at 1.85–2.12 Å, 1 to 2 Li at 1.90–2.05 Å

c) Cmc2_1, 134.6 Å³ per formula unit, energy above the lowest 12.4 kcal/mol; a = 5.575 Å, b = 9.993 Å, c = 9.664 Å
   Li: 4 to 6 O at 1.77–2.34 Å
   Fe: 6 O at 1.85–2.11 Å
   O: 1 to 2 Li at 1.77–2.34 Å, 2 to 3 Fe at 1.85–2.11 Å


Polymorphs of Li7Fe3O8 (±12 kJ/mol)

a) P-1, 182.1 Å³ per formula unit, energy above the lowest 0.0 kJ/mol; a = 5.248 Å, b = 7.673 Å, c = 10.293 Å, α = 107.2 °, β = 96.6 °, γ = 108.9 °
   Li: 4 to 5 O at 1.89–2.28 Å
   Fe: 4 O at 1.79–1.92 Å
   O: 1 to 2 Fe at 1.79–1.92 Å, 2 to 5 Li at 1.89–2.28 Å
b) P-1, 180.7 Å³ per formula unit, energy above the lowest 37.6 kJ/mol; a = 5.441 Å, b = 5.696 Å, c = 11.870 Å, α = 97.7 °, β = 94.1 °, γ = 95.6 °
   Li: 3 to 5 O at 1.86–2.36 Å
   Fe: 4 to 5 O at 1.83–2.21 Å
   O: 2 to 5 Li at 1.86–2.36 Å, 1 to 3 Fe at 1.83–2.21 Å


Polymorphs of Li9Fe2O8 (±3 kcal/mol)

a) C2, 185.9 Å³ per formula unit, energy above the lowest 5.5 kcal/mol
   Li: 4 O at 1.81–2.04 Å
   Fe: 4 O at 1.77–1.91 Å
   O: 4 to 5 Li at 1.81–2.04 Å, 1 Fe at 1.77–1.91 Å
b) Pc, 189.7 Å³ per formula unit, energy above the lowest 8.6 kcal/mol
   Li: 4 O at 1.81–2.31 Å
   Fe: 4 O at 1.76–1.97 Å
   O: 1 Fe at 1.76–1.97 Å, 4 to 5 Li at 1.81–2.31 Å
c) P1, 186.7 Å³ per formula unit, energy above the lowest 0.0 kcal/mol
   Li: 3 to 4 O at 1.83–2.19 Å
   Fe: 4 O at 1.73–1.91 Å
   O: 1 Fe at 1.73–1.91 Å, 3 to 5 Li at 1.83–2.19 Å


Polymorphs of Li5Fe11O16 (±7 meV/atom)

a) P2_1/c, 294.1 Å³ per formula unit, relative energy 0 meV/atom; a = 5.911 Å, b = 11.807 Å, c = 10.284 Å, β = 125.0 °
   Li: 6 O at 2.08–2.25 Å
   Fe: 6 O at 2.01–2.15 Å
   O: 3 to 5 Fe at 2.01–2.15 Å, 1 to 3 Li at 2.08–2.25 Å

b) C2/m, 294.0 Å³ per formula unit, relative energy 1 meV/atom; a = 10.217 Å, b = 5.935 Å, c = 10.241 Å, β = 108.7 °
   Li: 6 O at 2.08–2.17 Å
   Fe: 6 O at 2.01–2.14 Å
   O: 3 to 5 Fe at 2.01–2.14 Å, 1 to 3 Li at 2.08–2.17 Å